## Crystal structures (calculated, from a machine-learned potential, ±0.7 kcal/mol per atom)

PtCl2
Space group P-1 (No. 2), 18 atoms in the conventional cell
Cell: a = 5.771 Å, b = 8.812 Å, c = 9.133 Å, α = 74.82 °, β = 78.16 °, γ = 75.63 °
Pt ×2 at 0.7645 0.5570 0.5166; neighbours 3 Cl at 2.25–2.36 Å
Pt ×2 at 0.2544 0.9427 0.9462; neighbours 3 Cl at 2.26–2.32 Å
Pt ×2 at 0.2984 0.0603 0.1680; neighbours 4 Cl at 2.25–2.91 Å
Cl ×2 at 0.2019 0.2162 0.9293; neighbours 2 Pt at 2.32–2.35 Å
Cl ×2 at 0.6056 0.4680 0.3429; neighbours 2 Pt at 2.28–2.36 Å
Cl ×2 at 0.8489 0.6613 0.6947; neighbours 2 Pt at 2.25–2.91 Å
Cl ×2 at 0.8917 0.0606 0.2698; neighbours 2 Pt at 2.31–2.34 Å
Cl ×2 at 0.3603 0.6720 0.0017; neighbours 1 Pt at 2.26 Å
Cl ×2 at 0.5998 0.1147 0.6161; neighbours 1 Pt at 2.25 Å
Volume 71.6 Å³ per formula unit, formation energy -10 kcal/mol

---

PtCl2
Space group Immm (No. 71), 6 atoms in the conventional cell
Cell: a = 3.403 Å, b = 3.565 Å, c = 11.255 Å
Pt ×2 at 0.5000 0.0000 0.5000; neighbours 4 Cl at 2.30 Å
Cl ×4 at 0.0000 0.0000 0.6381; neighbours 2 Pt at 2.30 Å
Volume 68.3 Å³ per formula unit, formation energy -30 kcal/mol

---

Rb2PtCl6
Space group Fm-3m (No. 225), 36 atoms in the conventional cell
Cell: a = 9.780 Å
Rb ×8 at 0.7500 0.2500 0.7500; neighbours 12 Cl at 3.46 Å
Pt ×4 at 0.5000 0.5000 0.0000; neighbours 6 Cl at 2.32 Å
Cl ×24 at 0.5000 0.2629 0.0000; neighbours 1 Pt at 2.32 Å, 4 Rb at 3.46 Å
Volume 233.9 Å³ per formula unit, formation energy -303 kcal/mol
Same arrangement of atoms: K2OsBr6, K2ReCl6, Rb2NbCl6, Cs2SnBr6

---

PtS2Cl8
Space group P2_1/c (No. 14), 22 atoms in the conventional cell
Cell: a = 6.166 Å, b = 7.074 Å, c = 12.345 Å, β = 99.82 °
Pt ×2 at 0.5000 0.5000 0.0000; neighbours 4 Cl at 2.32 Å, 2 S at 2.34 Å
S ×4 at 0.7995 0.7916 0.5200; neighbours 2 Cl at 1.99 Å, 1 Pt at 2.34 Å
Cl ×4 at 0.3364 0.6048 0.1446; neighbours 1 Pt at 2.32 Å
Cl ×4 at 0.7164 0.9202 0.9139; neighbours 1 S at 2.00 Å
Cl ×4 at 0.1945 0.3371 0.3361; neighbours 1 S at 1.99 Å
Cl ×4 at 0.2442 0.8324 0.3776; neighbours 1 Pt at 2.32 Å
Volume 265.3 Å³ per formula unit, formation energy -105 kcal/mol